# Relaxed crystal structures (calculated, ±1.2 kcal/mol per atom)

YCu5Sn
Space group Pnma (No. 62), 28 atoms in the conventional cell
Cell: a = 8.167 Å, b = 4.961 Å, c = 10.495 Å
Y ×4 at 0.2517 0.2500 0.0614; neighbours 15 Cu at 2.86–3.39 Å, 4 Sn at 3.26–3.38 Å
Cu ×4 at 0.3176 0.2500 0.7427; neighbours 7 Cu at 2.48–2.59 Å, 2 Sn at 2.79 Å, 3 Y at 3.18–3.39 Å
Cu ×8 at 0.0705 0.9986 0.8113; neighbours 7 Cu at 2.47–2.55 Å, 2 Sn at 2.73–2.76 Å, 3 Y at 3.20–3.26 Å
Cu ×4 at 0.4165 0.2500 0.5166; neighbours 8 Cu at 2.49–3.05 Å, 1 Sn at 2.81 Å, 3 Y at 2.86–2.87 Å
Cu ×4 at 0.0591 0.2500 0.6001; neighbours 5 Cu at 2.55–3.05 Å, 3 Sn at 2.60–2.99 Å, 3 Y at 2.95–3.03 Å
Sn ×4 at 0.1376 0.2500 0.3596; neighbours 10 Cu at 2.60–2.99 Å, 4 Y at 3.26–3.38 Å
Volume 106.3 Å³ per formula unit, formation energy -49 kcal/mol

YCuSn
Space group P6_3mc (No. 186), 6 atoms in the conventional cell
Cell: a = 4.486 Å, c = 7.226 Å
Y ×2 at 0.0000 0.0000 0.5020; neighbours 6 Cu at 2.91–3.45 Å, 6 Sn at 3.07–3.25 Å, 8 Y at 3.61–4.49 Å
Cu ×2 at 0.3333 0.6667 0.8175; neighbours 4 Sn at 2.67–2.98 Å, 6 Y at 2.91–3.45 Å
Sn ×2 at 0.6667 0.3333 0.7301; neighbours 4 Cu at 2.67–2.98 Å, 6 Y at 3.07–3.25 Å
Volume 63.0 Å³ per formula unit, formation energy -51 kcal/mol
Same arrangement of atoms: ErZnGa, NdAgSn, NdCdTl, TmZnAl